Crystal structures (computed, ±0.03 eV/atom)

### MoGe2O6
Space group C2/c (No. 15), 36 atoms in the conventional cell
Cell: a = 9.858 Å, b = 8.964 Å, c = 5.595 Å, β = 109.61 °
Ge ×8 at 0.6969 0.9116 0.7369; neighbours 4 O at 1.72–1.77 Å
Mo ×4 at 0.5000 0.5926 0.7500; neighbours 6 O at 1.92–2.11 Å
O ×8 at 0.6305 0.0087 0.4562; neighbours 2 Ge at 1.72 Å
O ×8 at 0.6361 0.2701 0.1948; neighbours 1 Ge at 1.72 Å, 1 Mo at 1.92 Å
O ×8 at 0.8868 0.9254 0.8571; neighbours 1 Ge at 1.77 Å, 2 Mo at 2.07–2.11 Å
Volume 116.4 Å³ per formula unit, formation energy -1.828 eV/atom

### MoGe2O6
Space group P2_1/c (No. 14), 36 atoms in the conventional cell
Cell: a = 9.487 Å, b = 9.074 Å, c = 5.544 Å, β = 102.04 °
Ge ×4 at 0.0547 0.6654 0.7853; neighbours 4 O at 1.72–1.77 Å
Ge ×4 at 0.4398 0.6645 0.1848; neighbours 4 O at 1.71–1.80 Å
Mo ×4 at 0.2501 0.3492 0.0086; neighbours 6 O at 1.90–2.15 Å
O ×4 at 0.3770 0.7847 0.3800; neighbours 2 Ge at 1.73 Å
O ×4 at 0.1203 0.7807 0.0316; neighbours 2 Ge at 1.72 Å
O ×4 at 0.3871 0.0134 0.7141; neighbours 1 Ge at 1.71 Å, 1 Mo at 1.98 Å
O ×4 at 0.1077 0.0159 0.3498; neighbours 1 Ge at 1.74 Å, 1 Mo at 1.90 Å
O ×4 at 0.8648 0.6801 0.7174; neighbours 1 Ge at 1.77 Å, 2 Mo at 2.06–2.13 Å
O ×4 at 0.6322 0.6883 0.2432; neighbours 1 Ge at 1.80 Å, 2 Mo at 1.99–2.15 Å
Volume 116.7 Å³ per formula unit, formation energy -1.828 eV/atom